Relaxed crystal structures (calculated, machine-learned potential, ±0.03 eV per atom)

Na6GaTa3Si6O24
Space group P1 (No. 1), 120 atoms in the conventional cell
Cell: a = 8.888 Å, b = 8.890 Å, c = 21.833 Å, α = 89.89 °, β = 89.91 °, γ = 60.01 °
Na: neighbours 6 to 8 O at 2.32–3.05 Å
Ta: neighbours 6 O at 1.88–2.06 Å
Ga: neighbours 6 O at 1.90–2.07 Å
Si: neighbours 4 O at 1.58–1.66 Å
O: neighbours 1 Si at 1.58–1.66 Å, 0 to 1 Ga at 1.90–2.07 Å, 0 to 3 Na at 2.32–3.05 Å, 0 to 1 Ta at 1.88–2.06 Å
Volume 498.1 Å³ per formula unit, formation energy -115.51 eV per formula unit

Na10GaTa7Si12O48
Space group P1 (No. 1), 234 atoms in the conventional cell
Cell: a = 8.880 Å, b = 15.372 Å, c = 21.941 Å, α = 89.98 °, β = 89.99 °, γ = 89.98 °
Na: neighbours 6 to 8 O at 2.28–3.05 Å
Ta: neighbours 6 O at 1.87–2.06 Å
Ga: neighbours 6 O at 1.92–2.06 Å
Si: neighbours 4 O at 1.59–1.65 Å
O: neighbours 1 Si at 1.59–1.65 Å, 0 to 1 Ta at 1.87–2.06 Å, 0 to 3 Na at 2.28–3.05 Å, 0 to 1 Ga at 1.92–2.06 Å
Volume 998.4 Å³ per formula unit, formation energy -230.07 eV per formula unit